Isostructural Q2SeO2, Q = La, Ce, Pr, Nd, Sm, Eu, Tb, Dy, Er, Tm and Yb, P-3m1 (No. 164) (calculated, machine-learned potential, ±0.03 eV/atom)

| compound | a (Å) | c (Å) | volume per formula unit (Å³) | Q–O distance (Å) | formation energy (eV/atom) |
| --- | --- | --- | --- | --- | --- |
| La2SeO2 | 4.067 | 7.127 | 102.1 | 2.41 | -3.406 |
| Ce2SeO2 | 4.006 | 7.039 | 97.8 | 2.38 | -3.410 |
| Pr2SeO2 | 3.980 | 6.991 | 95.9 | 2.36 | -3.378 |
| Nd2SeO2 | 3.953 | 6.954 | 94.1 | 2.35 | -3.387 |
| Sm2SeO2 | 3.905 | 6.885 | 90.9 | 2.32 | -3.374 |
| Eu2SeO2 | 3.886 | 6.860 | 89.7 | 2.31 | -3.033 |
| Tb2SeO2 | 3.837 | 6.794 | 86.6 | 2.29 | -3.424 |
| Dy2SeO2 | 3.818 | 6.758 | 85.3 | 2.27 | -3.429 |
| Er2SeO2 | 3.783 | 6.708 | 83.2 | 2.26 | -3.455 |
| Tm2SeO2 | 3.767 | 6.689 | 82.2 | 2.25 | -3.432 |
| Yb2SeO2 | 3.750 | 6.678 | 81.3 | 2.24 | -3.177 |

Median bond lengths in relaxed crystals

bond: P–Se, As–Se, Sb–Se, Bi–Se
neighbours: 4, 4, 4, 4
average length, median (Å): 2.20, 2.32, 2.74, 2.96
average length, middle 80% (Å): 2.19–2.23, 2.32–2.38, 2.48–2.82, 2.75–3.56
crystals: 60, 12, 23, 7
example: Cs2PSe5, Rb3AsSe16, KU2SbSe8, Al2BiSe4

Mixtures of solids and their lowest-energy products at 0 K

P2Se5 + 10 Li ⟶ 2 P + 5 Li2Se
Formation energies (kJ/mol): P2Se5 -25.8; Li 0.0; P 0.0; Li2Se -420.7.
ΔE = 2×(0.0) + 5×(-420.7) − 1×(-25.8) − 10×(0.0) ≈ -2078 ± 60 kJ/mol

PdF2 + Ba ⟶ Pd + BaF2
Formation energies (kJ/mol): PdF2 -360.5; Ba 0.0; Pd 0.0; BaF2 -1213.9.
ΔE = 1×(0.0) + 1×(-1213.9) − 1×(-360.5) − 1×(0.0) ≈ -853 ± 8 kJ/mol

7 P2Se5 + 21 Li2Se ⟶ 12 Se + 8 PSe + 6 Li7PSe6   −222 ± 150 kJ/mol
PrF3 + Zn: no products of lower energy found
EuSe + Ti: no products of lower energy found
Tl2O3 + Na2O ⟶ 2 NaTlO2   −162 ± 13 kJ/mol